Relaxed crystal structures (calculated, ±0.05 eV per atom)

### Mg6CoCO8
Space group Amm2 (No. 38), 32 atoms in the conventional cell
Cell: a = 8.924 Å, b = 5.849 Å, c = 5.776 Å
Mg ×2 at 0.5000 0.0000 0.9933
Mg ×2 at 0.5000 0.0000 0.4942
Mg ×8 at 0.2593 0.2505 0.7439
Co ×2 at 0.0000 0.0000 0.9751
C ×2 at 0.0000 0.0000 0.4591
O ×4 at 0.2446 0.0000 0.9928
O ×4 at 0.2737 0.0000 0.4949
O ×4 at 0.0000 0.8172 0.3201
O ×4 at 0.5000 0.2505 0.7438
Volume 150.7 Å³ per formula unit, formation energy -38.61 eV per formula unit

### InGa3N4
Space group P3m1 (No. 156), 8 atoms in the conventional cell
Cell: a = 3.262 Å, c = 10.679 Å
In ×1 at 0.0000 0.0000 0.9985
Ga ×1 at 0.6667 0.3333 0.2590
Ga ×1 at 0.6667 0.3333 0.7385
Ga ×1 at 0.0000 0.0000 0.4986
N ×1 at 0.6667 0.3333 0.0788
N ×1 at 0.6667 0.3333 0.5561
N ×1 at 0.0000 0.0000 0.3163
N ×1 at 0.0000 0.0000 0.7960
Volume 98.4 Å³ per formula unit, formation energy -3.70 eV per formula unit

* * *

Relaxed crystal structures (±1.2 kcal/mol per atom)

Rb3Sc2Br9
Space group P6_3/mmc (No. 194), 28 atoms in the conventional cell
Cell: a = 7.439 Å, c = 18.912 Å
Rb ×4; neighbours 12 Br at 3.65–4.07 Å
Rb ×2; neighbours 12 Br at 3.72–3.76 Å
Sc ×4; neighbours 6 Br at 2.53–2.75 Å
Br ×12; neighbours 1 Sc at 2.53 Å, 4 Rb at 3.65–3.76 Å
Br ×6; neighbours 2 Sc at 2.75 Å, 4 Rb at 3.72–4.07 Å
Volume 453.2 Å³ per formula unit, formation energy -657 kcal/mol
Same arrangement of atoms: Cs3Cr2Cl9, Cs3Cr2I9, Rb3V2Br9, Cs3Ti2Cl9

Tb6RuBr10
Space group P-1 (No. 2), 17 atoms in the conventional cell
Cell: a = 7.215 Å, b = 9.024 Å, c = 9.042 Å, α = 108.69 °, β = 97.15 °, γ = 106.26 °
Tb ×2; neighbours 5 Br at 2.89–2.99 Å
Tb ×2; neighbours 5 Br at 2.82–3.01 Å
Tb ×2; neighbours 5 Br at 2.80–3.00 Å
Ru ×1
Br ×2; neighbours 4 Tb at 2.97–3.01 Å
Br ×2; neighbours 2 Tb at 2.80–2.82 Å
Br ×2; neighbours 3 Tb at 2.89–2.99 Å
Br ×2; neighbours 3 Tb at 2.91–3.00 Å
Br ×2; neighbours 3 Tb at 2.90–2.98 Å
Volume 520.3 Å³ per formula unit, formation energy -684 kcal/mol

Sr2HCl2
Space group P-4m2 (No. 115), 5 atoms in the conventional cell
Cell: a = 4.056 Å, c = 7.071 Å
Sr ×2; neighbours 2 H at 2.51 Å, 5 Cl at 3.05–3.08 Å
H ×1; neighbours 4 Sr at 2.51 Å
Cl ×2; neighbours 5 Sr at 3.05–3.08 Å
Volume 116.3 Å³ per formula unit, formation energy -213 kcal/mol
Same arrangement of atoms: Ca2HCl2

Ca2MnReO6
Space group P2_1/c (No. 14), 20 atoms in the conventional cell
Cell: a = 5.416 Å, b = 5.606 Å, c = 9.405 Å, β = 124.49 °
Ca ×4; neighbours 8 O at 2.31–2.76 Å
Mn ×2; neighbours 6 O at 2.10–2.18 Å
Re ×2; neighbours 6 O at 1.88–1.94 Å
O ×4; neighbours 1 Re at 1.88 Å, 1 Mn at 2.18 Å, 3 Ca at 2.37–2.76 Å
O ×4; neighbours 1 Re at 1.94 Å, 1 Mn at 2.11 Å, 3 Ca at 2.33–2.66 Å
O ×4; neighbours 1 Re at 1.94 Å, 1 Mn at 2.10 Å, 2 Ca at 2.31–2.36 Å
Volume 117.7 Å³ per formula unit, formation energy -575 kcal/mol